Polymorphs of MgAl2B28 (calculated, machine-learned potential, ±5 kcal/mol)

1) Cm, 240.1 Å³ per formula unit, relative energy 15.3 kcal/mol; a = 9.882 Å, b = 10.213 Å, c = 5.863 Å, β = 125.8 °
   Mg: 8 B at 2.30–2.58 Å, 1 Al at 3.26 Å
   Al: 8 to 12 B at 2.04–2.41 Å, 0 to 1 Mg at 3.26 Å
   B: 3 to 6 B at 1.69–1.97 Å, 0 to 2 Al at 2.04–2.41 Å, 0 to 1 Mg at 2.30–2.58 Å

2) P1, 240.9 Å³ per formula unit, relative energy 0.0 kcal/mol; a = 7.141 Å, b = 7.142 Å, c = 10.911 Å, α = 101.4 °, β = 102.5 °, γ = 111.5 °
   Mg: 11 to 12 B at 2.32–2.81 Å
   Al: 8 to 12 B at 2.02–2.52 Å
   B: 3 to 6 B at 1.71–1.99 Å, 0 to 1 Mg at 2.32–2.81 Å, 0 to 2 Al at 2.02–2.52 Å


Crystal structures (±0.05 eV per atom)

AlInB
Space group F-43m (No. 216), 12 atoms in the conventional cell
Cell: a = 5.976 Å
Al ×4 at 0.7500 0.7500 0.7500; neighbours 4 In at 2.59 Å
In ×4 at 0.5000 0.0000 0.0000; neighbours 4 Al at 2.59 Å
B ×4 at 0.0000 0.5000 0.5000
Volume 53.4 Å³ per formula unit, formation energy 3.11 eV per formula unit

K3AlB8O15
Space group P2_1/c (No. 14), 108 atoms in the conventional cell
Cell: a = 10.079 Å, b = 11.405 Å, c = 12.671 Å, β = 91.79 °
K ×4 at 0.3912 0.8743 0.4365; neighbours 7 O at 2.56–3.46 Å
K ×4 at 0.3930 0.3995 0.3953; neighbours 8 O at 2.60–3.10 Å
K ×4 at 0.9612 0.6469 0.7127; neighbours 7 O at 2.68–3.48 Å
Al ×4 at 0.2458 0.3332 0.0373; neighbours 4 O at 1.72–1.77 Å
B ×4 at 0.8467 0.0954 0.9762; neighbours 3 O at 1.35–1.40 Å
B ×4 at 0.0091 0.3044 0.5880; neighbours 3 O at 1.35–1.39 Å
B ×4 at 0.6288 0.8364 0.8561; neighbours 3 O at 1.36–1.39 Å
B ×4 at 0.7236 0.6241 0.1884; neighbours 3 O at 1.35–1.39 Å
B ×4 at 0.2740 0.9479 0.6602; neighbours 3 O at 1.35–1.40 Å
B ×4 at 0.6714 0.2512 0.7827; neighbours 3 O at 1.35–1.39 Å
B ×4 at 0.1948 0.8776 0.8332; neighbours 4 O at 1.46–1.48 Å
B ×4 at 0.6923 0.0376 0.8170; neighbours 4 O at 1.46 Å
O ×4 at 0.0322 0.8460 0.0107; neighbours 2 B at 1.39 Å, 1 K at 2.68 Å
O ×4 at 0.3262 0.8369 0.6395; neighbours 2 B at 1.39 Å, 1 K at 2.71 Å
O ×4 at 0.1831 0.5637 0.6245; neighbours 2 B at 1.35–1.47 Å, 1 K at 2.70 Å
O ×4 at 0.7814 0.0292 0.2453; neighbours 2 B at 1.36–1.48 Å, 2 K at 2.75–2.87 Å
O ×4 at 0.6143 0.7437 0.4339; neighbours 1 B at 1.36 Å, 1 Al at 1.77 Å, 2 K at 2.70–2.71 Å
O ×4 at 0.7202 0.2759 0.6870; neighbours 2 B at 1.35–1.47 Å, 1 K at 2.56 Å
O ×4 at 0.6151 0.1457 0.8037; neighbours 2 B at 1.36–1.46 Å, 2 K at 2.60–3.05 Å
O ×4 at 0.1107 0.2282 0.5969; neighbours 1 B at 1.35 Å, 1 Al at 1.73 Å, 1 K at 2.70 Å
O ×4 at 0.3324 0.2967 0.7419; neighbours 2 B at 1.39 Å, 2 K at 3.01–3.48 Å
O ×4 at 0.3886 0.4530 0.6258; neighbours 2 B at 1.36–1.47 Å, 2 K at 2.79–2.99 Å
O ×4 at 0.7711 0.0755 0.0614; neighbours 2 B at 1.36–1.47 Å, 1 K at 2.67 Å
O ×4 at 0.2859 0.0272 0.5824; neighbours 1 B at 1.35 Å, 1 Al at 1.73 Å, 2 K at 2.78–3.46 Å
O ×4 at 0.7697 0.6695 0.0986; neighbours 1 B at 1.35 Å, 1 Al at 1.72 Å, 2 K at 3.10–3.17 Å
O ×4 at 0.7281 0.9917 0.7129; neighbours 2 B at 1.36–1.47 Å, 1 K at 2.69 Å
O ×4 at 0.9429 0.1619 0.1752; neighbours 2 B at 1.36–1.46 Å, 1 K at 2.76 Å
Volume 363.9 Å³ per formula unit, formation energy −74.82 eV per formula unit

K2AlB5O14
Space group P2_1 (No. 4), 44 atoms in the conventional cell
Cell: a = 6.912 Å, b = 12.513 Å, c = 6.941 Å, β = 94.36 °
K ×2 at 0.9244 0.6331 0.0330; neighbours 9 O at 2.67–3.27 Å
K ×2 at 0.4592 0.9268 0.5711; neighbours 9 O at 2.66–3.48 Å
Al ×2 at 0.3919 0.7815 0.0935; neighbours 4 O at 1.74 Å
B ×2 at 0.2608 0.6479 0.3824; neighbours 3 O at 1.35–1.39 Å
B ×2 at 0.2734 0.7052 0.7162; neighbours 3 O at 1.35–1.40 Å
B ×2 at 0.1381 0.5255 0.6280; neighbours 4 O at 1.46 Å
B ×2 at 0.8905 0.4102 0.7594; neighbours 3 O at 1.35–1.40 Å
B ×2 at 0.2280 0.3565 0.7990; neighbours 3 O at 1.35–1.40 Å
O ×2 at 0.6441 0.7825 0.1301; neighbours 1 B at 1.35 Å, 1 Al at 1.74 Å, 1 K at 2.81 Å
O ×2 at 0.8225 0.7148 0.5252; neighbours 1 O at 1.20 Å
O ×2 at 0.3305 0.7817 0.8451; neighbours 1 B at 1.35 Å, 1 Al at 1.74 Å, 1 K at 2.82 Å
O ×2 at 0.9776 0.4167 0.2118; neighbours 2 K at 2.99–3.48 Å
O ×2 at 0.2947 0.8939 0.2007; neighbours 1 B at 1.35 Å, 1 Al at 1.75 Å, 1 K at 2.76 Å
O ×2 at 0.4978 0.0310 0.0014; neighbours 2 K at 3.18–3.25 Å
O ×2 at 0.2983 0.6670 0.1981; neighbours 1 B at 1.35 Å, 1 Al at 1.75 Å, 1 K at 2.78 Å
O ×2 at 0.7413 0.7245 0.6716; neighbours 1 O at 1.20 Å, 2 K at 2.95–3.24 Å
O ×2 at 0.1709 0.5558 0.4292; neighbours 2 B at 1.36–1.46 Å, 2 K at 3.02–3.27 Å
O ×2 at 0.3162 0.7225 0.5252; neighbours 2 B at 1.39 Å, 1 K at 2.75 Å
O ×2 at 0.1758 0.6159 0.7619; neighbours 2 B at 1.36–1.47 Å, 1 K at 2.67 Å
O ×2 at 0.2745 0.4390 0.6846; neighbours 2 B at 1.36–1.47 Å, 1 K at 2.66 Å
O ×2 at 0.9365 0.4916 0.6411; neighbours 2 B at 1.36–1.47 Å, 2 K at 3.11–3.25 Å
O ×2 at 0.0353 0.3432 0.8430; neighbours 2 B at 1.40 Å, 1 K at 2.77 Å
Volume 299.3 Å³ per formula unit, formation energy −45.39 eV per formula unit

KAlBP2O9
Space group P2_1/c (No. 14), 56 atoms in the conventional cell
Cell: a = 9.263 Å, b = 8.199 Å, c = 9.279 Å, β = 102.62 °
K ×4 at 0.2003 0.4101 0.0775; neighbours 10 O at 2.75–3.39 Å
Al ×4 at 0.2043 0.8409 0.9317; neighbours 6 O at 1.85–2.02 Å
B ×4 at 0.3340 0.4386 0.6966; neighbours 4 O at 1.44–1.48 Å
P ×4 at 0.0708 0.5587 0.7057; neighbours 4 O at 1.51–1.59 Å
P ×4 at 0.4157 0.7582 0.7223; neighbours 4 O at 1.51–1.55 Å
O ×4 at 0.0796 0.9825 0.8068; neighbours 1 P at 1.51 Å, 1 Al at 1.86 Å, 1 K at 2.75 Å
O ×4 at 0.0850 0.6601 0.5730; neighbours 1 P at 1.51 Å, 1 Al at 1.89 Å, 1 K at 3.39 Å
O ×4 at 0.1089 0.6534 0.8501; neighbours 1 P at 1.52 Å, 1 Al at 1.85 Å, 2 K at 2.89–3.12 Å
O ×4 at 0.1853 0.4121 0.7212; neighbours 1 B at 1.46 Å, 1 P at 1.59 Å, 2 K at 2.98–3.28 Å
O ×4 at 0.2982 0.4560 0.5334; neighbours 1 B at 1.48 Å, 1 Al at 2.02 Å, 1 K at 3.19 Å
O ×4 at 0.3378 0.8684 0.8105; neighbours 1 P at 1.51 Å, 1 Al at 1.86 Å, 1 K at 2.90 Å
O ×4 at 0.3523 0.7773 0.5593; neighbours 1 P at 1.51 Å, 1 Al at 1.87 Å, 1 K at 2.95 Å
O ×4 at 0.4099 0.5779 0.7714; neighbours 1 B at 1.44 Å, 1 P at 1.55 Å
O ×4 at 0.5843 0.7910 0.7583; neighbours 1 B at 1.44 Å, 1 P at 1.55 Å, 1 K at 2.77 Å
Volume 171.9 Å³ per formula unit, formation energy −36.96 eV per formula unit

La8Al7BO24
Space group Cm (No. 8), 80 atoms in the conventional cell
Cell: a = 10.785 Å, b = 10.650 Å, c = 7.537 Å, β = 90.71 °
La ×2 at 0.7582 0.0000 0.2430; neighbours 12 O at 2.45–2.88 Å
La ×4 at 0.4945 0.7407 0.2439; neighbours 12 O at 2.45–2.92 Å
La ×2 at 0.2467 0.0000 0.2521; neighbours 12 O at 2.45–2.94 Å
La ×2 at 0.7521 0.0000 0.7637; neighbours 12 O at 2.53–2.85 Å
La ×4 at 0.4974 0.7529 0.7468; neighbours 12 O at 2.50–2.89 Å
La ×2 at 0.2683 0.0000 0.7330; neighbours 12 O at 2.37–3.05 Å, 1 B at 2.69 Å
Al ×4 at 0.2494 0.2485 0.0003; neighbours 6 O at 1.78–2.05 Å
Al ×2 at 0.4976 0.0000 0.0060; neighbours 6 O at 1.85–1.93 Å
Al ×2 at 0.0028 0.0000 0.5025; neighbours 6 O at 1.79–2.02 Å
Al ×4 at 0.7461 0.7510 0.5028; neighbours 6 O at 1.86–1.94 Å
Al ×2 at 0.5065 0.0000 0.4930; neighbours 6 O at 1.84–1.95 Å
B ×2 at 0.0587 0.0000 0.9237; neighbours 3 O at 1.39 Å, 1 La at 2.69 Å
O ×4 at 0.8637 0.1315 0.0254; neighbours 1 Al at 1.78 Å, 4 La at 2.45–2.87 Å
O ×4 at 0.6175 0.8677 0.9832; neighbours 2 Al at 1.91 Å, 4 La at 2.51–2.84 Å
O ×4 at 0.1172 0.8884 0.9710; neighbours 1 B at 1.39 Å, 1 Al at 2.05 Å, 4 La at 2.59–2.82 Å
O ×4 at 0.3693 0.1216 0.0168; neighbours 2 Al at 1.87–1.90 Å, 4 La at 2.57–2.81 Å
O ×4 at 0.8741 0.1248 0.4925; neighbours 2 Al at 1.91 Å, 4 La at 2.60–2.78 Å
O ×4 at 0.6256 0.8748 0.5212; neighbours 2 Al at 1.86 Å, 4 La at 2.56–2.89 Å
O ×4 at 0.1245 0.8758 0.5318; neighbours 2 Al at 1.87–1.90 Å, 4 La at 2.53–2.85 Å
O ×4 at 0.3748 0.1249 0.4848; neighbours 2 Al at 1.94 Å, 4 La at 2.58–2.70 Å
O ×2 at 0.0202 0.0000 0.2666; neighbours 1 Al at 1.79 Å, 4 La at 2.45–2.83 Å
O ×4 at 0.7242 0.7406 0.2510; neighbours 2 Al at 1.91 Å, 4 La at 2.48–2.92 Å
O ×2 at 0.5196 0.0000 0.2493; neighbours 2 Al at 1.84 Å, 4 La at 2.57–2.94 Å
O ×2 at 0.9866 0.0000 0.7688; neighbours 1 B at 1.39 Å, 1 Al at 2.02 Å, 4 La at 2.53–3.05 Å
O ×4 at 0.2656 0.2477 0.7528; neighbours 2 Al at 1.88–1.89 Å, 4 La at 2.50–2.89 Å
O ×2 at 0.4882 0.0000 0.7506; neighbours 2 Al at 1.93–1.95 Å, 4 La at 2.37–2.85 Å
Volume 432.8 Å³ per formula unit, formation energy −145.20 eV per formula unit

LiAlB14
Space group Imma (No. 74), 64 atoms in the conventional cell
Cell: a = 5.834 Å, b = 10.297 Å, c = 8.094 Å
Li ×4 at 0.5000 0.7500 0.3504; neighbours 6 B at 2.41–2.62 Å
Al ×4 at 0.7500 0.7500 0.7500; neighbours 12 B at 2.08–2.42 Å, 2 Al at 2.92 Å
B ×16 at 0.1590 0.5625 0.3354; neighbours 6 B at 1.74–1.85 Å, 1 Li at 2.62 Å
B ×8 at 0.5000 0.8500 0.6192; neighbours 3 B at 1.74–1.83 Å, 2 Al at 2.08 Å, 1 Li at 2.41 Å
B ×16 at 0.7510 0.9202 0.5436; neighbours 6 B at 1.74–1.84 Å, 1 Al at 2.42 Å
B ×8 at 0.5000 0.4146 0.1701; neighbours 6 B at 1.78–1.84 Å, 2 Al at 2.33 Å
B ×8 at 0.0000 0.8333 0.4682; neighbours 6 B at 1.72–1.84 Å
Volume 121.6 Å³ per formula unit, formation energy −2.77 eV per formula unit

Li2AlB5O10
Space group P2_1/c (No. 14), 72 atoms in the conventional cell
Cell: a = 7.022 Å, b = 14.871 Å, c = 7.024 Å, β = 90.68 °
Li ×4 at 0.3995 0.1716 0.0000; neighbours 4 O at 1.92–2.00 Å
Li ×4 at 0.8044 0.4290 0.0868; neighbours 4 O at 1.94–2.02 Å
Al ×4 at 0.3523 0.3758 0.9621; neighbours 4 O at 1.74 Å
B ×4 at 0.7422 0.0003 0.2366; neighbours 3 O at 1.34–1.39 Å
B ×4 at 0.3001 0.4715 0.5974; neighbours 3 O at 1.35–1.40 Å
B ×4 at 0.8207 0.1200 0.0064; neighbours 4 O at 1.44–1.51 Å
B ×4 at 0.9536 0.7538 0.0000; neighbours 3 O at 1.35–1.39 Å
B ×4 at 0.7120 0.2795 0.0204; neighbours 3 O at 1.35–1.40 Å
O ×4 at 0.0987 0.8068 0.4590; neighbours 2 B at 1.39 Å, 1 Li at 1.97 Å
O ×4 at 0.4175 0.6538 0.9669; neighbours 1 B at 1.35 Å, 1 Al at 1.74 Å, 1 Li at 2.02 Å
O ×4 at 0.6616 0.5513 0.5915; neighbours 2 B at 1.39 Å, 1 Li at 1.95 Å
O ×4 at 0.9947 0.8412 0.0278; neighbours 2 B at 1.35–1.44 Å
O ×4 at 0.7410 0.5311 0.9188; neighbours 1 B at 1.36 Å, 1 Al at 1.75 Å, 1 Li at 1.97 Å
O ×4 at 0.6471 0.9080 0.7757; neighbours 1 B at 1.35 Å, 1 Al at 1.74 Å, 1 Li at 2.00 Å
O ×4 at 0.2181 0.9488 0.1416; neighbours 2 B at 1.36–1.48 Å, 1 Li at 1.94 Å
O ×4 at 0.8190 0.4193 0.6960; neighbours 2 B at 1.34–1.45 Å
O ×4 at 0.3310 0.8087 0.0076; neighbours 2 B at 1.36–1.51 Å, 1 Li at 1.92 Å
O ×4 at 0.7710 0.7749 0.5129; neighbours 1 B at 1.35 Å, 1 Al at 1.74 Å, 1 Li at 1.95 Å
Volume 183.4 Å³ per formula unit, formation energy −50.78 eV per formula unit

Li2AlBO4
Space group P2_1/c (No. 14), 32 atoms in the conventional cell
Cell: a = 6.266 Å, b = 5.032 Å, c = 10.240 Å, β = 95.83 °
Li ×4 at 0.7256 0.8284 0.0722; neighbours 4 O at 1.92–2.00 Å
Li ×4 at 0.6061 0.8628 0.7884; neighbours 4 O at 1.90–2.12 Å
Al ×4 at 0.9987 0.3508 0.1579; neighbours 4 O at 1.73–1.79 Å
B ×4 at 0.2986 0.8225 0.5592; neighbours 3 O at 1.34–1.41 Å
O ×4 at 0.8025 0.1934 0.0495; neighbours 1 B at 1.39 Å, 1 Al at 1.76 Å, 1 Li at 1.92 Å
O ×4 at 0.2354 0.0874 0.5792; neighbours 1 B at 1.41 Å, 1 Al at 1.79 Å, 2 Li at 2.00–2.12 Å
O ×4 at 0.5503 0.2022 0.8595; neighbours 1 B at 1.34 Å, 3 Li at 1.90–1.94 Å
O ×4 at 0.1006 0.1439 0.2843; neighbours 2 Al at 1.73 Å, 2 Li at 1.97–2.05 Å
Volume 80.3 Å³ per formula unit, formation energy −23.07 eV per formula unit